Mixtures of solids and their lowest-energy products at 0 K (calculated, machine-learned potential)

NaCl + HoCl3 → NaHoCl4   -0.54 ± 0.04 eV
TcO2 + Pb: no products of lower energy found
DyBr3 + Zn: no products of lower energy found
MoF6 + XeF6: no products of lower energy found
BeI2 + In: no products of lower energy found
SnI4 + 2 Cd → Sn + 2 CdI2   -2.14 ± 0.14 eV


3 CoCl2 + 2 Lu ⟶ 3 Co + 2 LuCl3
Formation energies (kJ/mol): CoCl2 -314; Lu 0; Co 0; LuCl3 -953.
ΔE = 3×(0) + 2×(-953) − 3×(-314) − 2×(0) = -964 ± 20 kJ/mol

OsS2 + Mo ⟶ Os + MoS2
Formation energies (kJ/mol): OsS2 -139; Mo 0; Os 0; MoS2 -278.
ΔE = 1×(0) + 1×(-278) − 1×(-139) − 1×(0) = -139 ± 13 kJ/mol


PuO2 + Rh2O3: no products of lower energy found
Hf3N4 + 3 Ca3N2 = 2 Ca4HfN4 + CaHfN2   -95 ± 17 kcal/mol
GeBr2 + Fe = Ge + FeBr2   -16 ± 1.8 kcal/mol
18 P2S3 + 27 Re = 7 ReP4 + 2 P4S7 + 20 ReS2   -824 ± 30 kcal/mol
La2Se3 + Ni: no products of lower energy found
Rh2Se3 + Pt: no products of lower energy found


LaF3 + ScF3: no products of lower energy found

3 AsF5 + 5 Ce ⟶ 3 As + 5 CeF3
Formation energies (kJ/mol): AsF5 −1275.8; Ce 0.0; As 0.0; CeF3 −1710.1.
ΔE = 3×(0.0) + 5×(−1710.1) − 3×(−1275.8) − 5×(0.0) ≈ −4723 ± 40 kJ/mol

WS2 + 4 Cs ⟶ W + 2 Cs2S
Formation energies (kJ/mol): WS2 −259; Cs 0; W 0; Cs2S −361.
ΔE = 1×(0) + 2×(−361) − 1×(−259) − 4×(0) = −463 ± 20 kJ/mol


3 IrTe2 + 4 CuTe -> 2 Cu2Te + Ir3Te8   -0.17 ± 0.5 eV
3 SnI2 + 2 BI3 -> 2 B + 3 SnI4   -0.86 ± 0.3 eV
YI3 + Ac -> Y + AcI3   -0.10 ± 0.1 eV


CeS2 + Ga2S3: no products of lower energy found

XeF6 + 2 Ga = Xe + 2 GaF3
Formation energies (kcal/mol): XeF6 −80; Ga 0; Xe 0; GaF3 −271.
ΔE = 1×(0) + 2×(−271) − 1×(−80) − 2×(0) = −462 ± 4 kcal/mol

In2Se3 + MoSe2: no products of lower energy found